Relaxed crystal structures (calculated, from a machine-learned potential, ±3 kJ/mol per atom)

La3NbCl3O6
Space group P2_1/m (No. 11), 26 atoms in the conventional cell
Cell: a = 9.486 Å, b = 5.387 Å, c = 9.511 Å, β = 119.81 °
La ×2 at 0.1743 0.7500 0.0975; neighbours 6 O at 2.43–2.90 Å, 4 Cl at 3.00–3.06 Å
La ×2 at 0.9041 0.7500 0.5900; neighbours 6 O at 2.42–2.65 Å, 4 Cl at 3.02–3.13 Å
La ×2 at 0.3951 0.7500 0.7947; neighbours 6 O at 2.55–2.58 Å, 4 Cl at 2.90–3.07 Å
Nb ×2 at 0.8455 0.7500 0.1787; neighbours 6 O at 1.96–2.00 Å
Cl ×2 at 0.5444 0.7500 0.3042; neighbours 4 La at 3.00–3.13 Å
Cl ×2 at 0.6873 0.7500 0.7393; neighbours 4 La at 3.02–3.07 Å
Cl ×2 at 0.2581 0.7500 0.4461; neighbours 4 La at 2.90–3.04 Å
O ×4 at 0.8632 0.9895 0.3419; neighbours 1 Nb at 1.96 Å, 3 La at 2.42–2.55 Å
O ×4 at 0.6539 0.9535 0.0240; neighbours 1 Nb at 2.00 Å, 3 La at 2.56–2.90 Å
O ×4 at 0.9780 0.9893 0.1390; neighbours 1 Nb at 1.96 Å, 3 La at 2.43–2.65 Å
Volume 210.8 Å³ per formula unit, formation energy -3994 kJ/mol

LaNb2ClO6
Space group Pnma (No. 62), 40 atoms in the conventional cell
Cell: a = 9.733 Å, b = 7.274 Å, c = 8.339 Å
La ×4 at 0.3213 0.2500 0.3099; neighbours 7 O at 2.34–3.23 Å, 2 Cl at 2.90–2.94 Å
Nb ×4 at 0.5000 0.0000 0.0000; neighbours 6 O at 1.94–1.98 Å
Nb ×4 at 0.7363 0.2500 0.7316; neighbours 5 O at 1.76–2.00 Å, 1 Cl at 2.82 Å
Cl ×4 at 0.1053 0.2500 0.0698; neighbours 1 Nb at 2.82 Å, 2 La at 2.90–2.94 Å
O ×8 at 0.3964 0.9436 0.1984; neighbours 2 Nb at 1.98–2.00 Å, 1 La at 2.52 Å
O ×8 at 0.6745 0.9546 0.1143; neighbours 2 Nb at 1.98 Å, 1 La at 2.66 Å
O ×4 at 0.0030 0.2500 0.4191; neighbours 2 Nb at 1.94 Å, 2 La at 2.60–3.23 Å
O ×4 at 0.1673 0.7500 0.0901; neighbours 1 Nb at 1.76 Å, 1 La at 2.34 Å
Volume 147.6 Å³ per formula unit, formation energy -2949 kJ/mol

LaCl3O7
Space group P-1 (No. 2), 22 atoms in the conventional cell
Cell: a = 5.018 Å, b = 7.375 Å, c = 9.582 Å, α = 87.21 °, β = 89.84 °, γ = 86.82 °
La ×2 at 0.2433 0.8193 0.2665; neighbours 8 O at 2.34–2.70 Å, 6 Cl at 3.46–3.84 Å
Cl ×2 at 0.2587 0.2870 0.4330; neighbours 3 O at 1.47 Å, 1 La at 3.84 Å
Cl ×2 at 0.2609 0.4457 0.8900; neighbours 2 O at 1.56 Å, 2 La at 3.46–3.65 Å
Cl ×2 at 0.2686 0.8817 0.8736; neighbours 2 O at 1.55–1.58 Å, 3 La at 3.52–3.77 Å
O ×2 at 0.0335 0.5647 0.1591; neighbours 1 Cl at 1.56 Å, 1 La at 2.47 Å
O ×2 at 0.5508 0.5588 0.2404; neighbours 1 Cl at 1.57 Å, 1 La at 2.42 Å
O ×2 at 0.9456 0.7090 0.4563; neighbours 1 Cl at 1.47 Å, 1 La at 2.49 Å
O ×2 at 0.4831 0.7722 0.5013; neighbours 1 Cl at 1.48 Å, 1 La at 2.55 Å
O ×2 at 0.2599 0.9197 0.0313; neighbours 1 Cl at 1.55 Å, 1 La at 2.34 Å
O ×2 at 0.1918 0.1403 0.3407; neighbours 1 Cl at 1.48 Å, 1 La at 2.50 Å
O ×2 at 0.7376 0.9327 0.2168; neighbours 1 Cl at 1.58 Å, 2 La at 2.66–2.70 Å
Volume 176.8 Å³ per formula unit, formation energy -848 kJ/mol